Relaxed crystal structure (calculated, machine-learned potential, ±0.7 kcal/mol per atom)

CoV3P6O24
Space group R3 (No. 146), 102 atoms in the conventional cell
Cell: a = 8.165 Å, c = 21.200 Å
V ×3 at 0.6667 0.3333 0.4742; neighbours 6 O at 1.81–1.89 Å
V ×3 at 0.0000 0.0000 0.3615; neighbours 6 O at 1.81–1.86 Å
V ×3 at 0.0000 0.0000 0.6341; neighbours 6 O at 1.78–1.91 Å
Co ×3 at 0.3333 0.6667 0.5218; neighbours 6 O at 1.87–1.90 Å
P ×9 at 0.6117 0.6734 0.4181; neighbours 4 O at 1.50–1.56 Å
P ×9 at 0.6594 0.0495 0.5819; neighbours 4 O at 1.49–1.56 Å
O ×9 at 0.4803 0.3304 0.6439; neighbours 1 P at 1.53 Å, 1 V at 1.86 Å
O ×9 at 0.5944 0.4766 0.4301; neighbours 1 P at 1.56 Å, 1 V at 1.81 Å
O ×9 at 0.8257 0.8107 0.4105; neighbours 1 P at 1.54 Å, 1 V at 1.81 Å
O ×9 at 0.5500 0.7480 0.4722; neighbours 1 P at 1.50 Å, 1 Co at 1.87 Å
O ×9 at 0.7374 0.1945 0.5283; neighbours 1 P at 1.53 Å, 1 V at 1.89 Å
O ×9 at 0.4657 0.8841 0.5738; neighbours 1 P at 1.49 Å, 1 Co at 1.90 Å
O ×9 at 0.8123 0.9886 0.5882; neighbours 1 P at 1.56 Å, 1 V at 1.78 Å
O ×9 at 0.1427 0.4858 0.3558; neighbours 1 P at 1.51 Å, 1 V at 1.91 Å
Volume 408.0 Å³ per formula unit, formation energy -1752 kcal/mol
Same arrangement of atoms: CrTi3P6O24, Fe3WP6O24, Nb3SbP6O24, Fe3SbP6O24

---

Relaxed crystal structures (±6 kJ/mol per atom)

### GaGe
Space group F-43m (No. 216), 8 atoms in the conventional cell
Cell: a = 5.707 Å
Ga ×4 at 0.5000 0.5000 0.5000; neighbours 4 Ge at 2.47 Å
Ge ×4 at 0.2500 0.7500 0.2500; neighbours 4 Ga at 2.47 Å
Volume 46.5 Å³ per formula unit, formation energy 46 kJ/mol
Same arrangement of atoms: TlP, BP, InAs, CrN

### DyUN2
Space group R-3m (No. 166), 12 atoms in the conventional cell
Cell: a = 3.431 Å, c = 16.979 Å
Dy ×3 at 0.6667 0.3333 0.8333; neighbours 6 N at 2.45 Å
U ×3 at 0.0000 0.0000 0.0000; neighbours 6 N at 2.42 Å
N ×6 at 0.0000 0.0000 0.7481; neighbours 3 U at 2.42 Å, 3 Dy at 2.45 Å
Volume 57.7 Å³ per formula unit, formation energy -654 kJ/mol
Same arrangement of atoms: AgInTe2, AgBiTe2, NaSbTe2, Cu2BrCl

### BiN3S4Cl4
Space group P-1 (No. 2), 24 atoms in the conventional cell
Cell: a = 7.434 Å, b = 9.177 Å, c = 9.192 Å, α = 67.62 °, β = 75.96 °, γ = 86.72 °
Bi ×2 at 0.2571 0.1186 0.9601; neighbours 6 Cl at 2.50–3.05 Å
S ×2 at 0.7434 0.9161 0.5311; neighbours 2 N at 1.55–1.57 Å
S ×2 at 0.4728 0.6517 0.6455; neighbours 2 N at 1.54–1.57 Å
S ×2 at 0.1953 0.5375 0.2857; neighbours 1 N at 1.56 Å, 1 S at 2.08 Å
S ×2 at 0.9967 0.6504 0.6323; neighbours 1 N at 1.57 Å, 1 S at 2.08 Å
N ×2 at 0.4475 0.1737 0.4256; neighbours 2 S at 1.57 Å
N ×2 at 0.0850 0.1827 0.4351; neighbours 2 S at 1.55–1.57 Å
N ×2 at 0.6072 0.5174 0.6940; neighbours 2 S at 1.54–1.56 Å
Cl ×2 at 0.9133 0.1266 0.1212; neighbours 2 Bi at 2.64–3.05 Å
Cl ×2 at 0.3757 0.8823 0.2195; neighbours 2 Bi at 2.83 Å
Cl ×2 at 0.6438 0.6815 0.9484; neighbours 1 Bi at 2.50 Å
Cl ×2 at 0.8046 0.6622 0.3027; neighbours 1 Bi at 2.61 Å
Volume 281.1 Å³ per formula unit, formation energy -76 kJ/mol